Bi sulfides (calculated, from a machine-learned potential, ±3 kJ/mol per atom of the compound)

compound: Bi2S3, BiS2
S per Bi: 1.50, 2.00
formation energy per Bi (kJ/mol): -72, -69
formation energy per S (kJ/mol): -48, -35

Bi2S3 + S -> 2 BiS2: 5 ± 20 kJ/mol, or 5 per S

---

Crystal structures of Bi2S3O12 (±7 meV/atom)

1) R-3, 260.3 Å³ per formula unit, energy above the lowest 28 meV/atom; a = 8.997 Å, c = 22.287 Å
   Bi: 6 O at 2.23–2.51 Å
   S: 4 O at 1.46–1.50 Å
   O: 1 S at 1.46–1.50 Å, 1 Bi at 2.23–2.51 Å
2) P1, 238.3 Å³ per formula unit, energy above the lowest 22 meV/atom; a = 8.547 Å, b = 9.300 Å, c = 12.036 Å, α = 90.9 °, β = 94.9 °, γ = 90.4 °
   Bi: 6 O at 2.21–2.57 Å
   S: 4 O at 1.46–1.51 Å
   O: 1 S at 1.46–1.51 Å, 1 Bi at 2.21–2.57 Å
3) C2/c, 236.0 Å³ per formula unit, energy above the lowest 0 meV/atom; a = 17.253 Å, b = 6.762 Å, c = 8.255 Å, β = 101.5 °
   Bi: 9 O at 2.26–2.85 Å
   S: 4 O at 1.45–1.49 Å
   O: 1 S at 1.45–1.49 Å, 1 to 2 Bi at 2.26–2.85 Å
4) C2/c, 241.9 Å³ per formula unit, energy above the lowest 28 meV/atom; a = 14.500 Å, b = 8.852 Å, c = 8.675 Å, β = 119.6 °
   Bi: 8 O at 2.21–2.80 Å
   S: 4 O at 1.46–1.49 Å
   O: 1 S at 1.46–1.49 Å, 1 to 2 Bi at 2.21–2.80 Å
5) C2/c, 233.8 Å³ per formula unit, energy above the lowest 23 meV/atom; a = 15.263 Å, b = 7.631 Å, c = 9.542 Å, β = 122.7 °
   Bi: 6 O at 2.20–2.60 Å
   S: 4 O at 1.46–1.49 Å
   O: 1 S at 1.46–1.49 Å, 1 Bi at 2.20–2.60 Å
6) Pbca, 253.7 Å³ per formula unit, energy above the lowest 25 meV/atom; a = 8.657 Å, b = 9.091 Å, c = 25.784 Å
   Bi: 7 O at 2.21–2.90 Å
   S: 4 O at 1.45–1.50 Å
   O: 1 S at 1.45–1.50 Å, 1 to 2 Bi at 2.21–2.90 Å